# Mixtures of solids and their lowest-energy products at 0 K (computed, machine-learned potential)

NaI + Hg: no products of lower energy found

AlN + TmN: no products of lower energy found

NiSe + 2 Li -> Ni + Li2Se
Formation energies (kcal/mol): NiSe −19; Li 0; Ni 0; Li2Se −101.
ΔE = 1×(0) + 1×(−101) − 1×(−19) − 2×(0) = −82 ± 4 kcal/mol

CeN + P3N5: no products of lower energy found

MgS + Nd2S3: no products of lower energy found
Bi2Te3 + CdTe: no products of lower energy found
RbBr + TaBr5: no products of lower energy found
3 UTe3 + 6 Sm -> U + 6 SmTe + U2Te3   -1755 ± 70 kJ/mol